## Relaxed crystal structures (computed, ±0.03 eV per atom)

Li3CoMnO5
Space group C2/m (No. 12), 40 atoms in the conventional cell
Cell: a = 9.655 Å, b = 2.832 Å, c = 13.109 Å, β = 103.79 °
Li ×2 at 0.0000 0.5000 0.0000; neighbours 6 O at 2.00–2.13 Å
Li ×4 at 0.1055 0.0000 0.2146; neighbours 6 O at 1.92–2.42 Å
Li ×4 at 0.1875 0.5000 0.4145; neighbours 5 O at 2.00–2.06 Å
Li ×2 at 0.5000 0.5000 0.5000; neighbours 6 O at 2.07–2.20 Å
Mn ×4 at 0.1962 0.0000 0.8992; neighbours 6 O at 1.81–2.01 Å
Co ×4 at 0.3992 0.0000 0.3222; neighbours 5 O at 1.75–2.11 Å
O ×4 at 0.0645 0.5000 0.8656; neighbours 2 Mn at 1.88 Å, 3 Li at 2.00–2.23 Å
O ×4 at 0.1679 0.0000 0.0461; neighbours 3 Mn at 1.95–2.01 Å, 3 Li at 2.13–2.42 Å
O ×4 at 0.2627 0.5000 0.2288; neighbours 1 Mn at 1.81 Å, 2 Li at 2.05 Å, 2 Co at 2.11 Å
O ×4 at 0.3453 0.0000 0.4406; neighbours 1 Co at 1.75 Å, 5 Li at 2.00–2.07 Å
O ×4 at 0.9583 0.0000 0.6575; neighbours 4 Li at 1.92–2.20 Å, 2 Co at 1.95 Å
Volume 87.0 Å³ per formula unit, formation energy -18.91 eV per formula unit

Rh2Se9Br6
Space group I4_1/a (No. 88), 136 atoms in the conventional cell, origin choice 2
Cell: a = 12.294 Å, c = 24.731 Å
Rh ×16 at 0.3607 0.6416 0.8916; neighbours 3 Se at 2.40 Å, 3 Br at 2.48–2.51 Å
Se ×16 at 0.9946 0.3934 0.3289; neighbours 2 Se at 2.35–2.45 Å, 1 Rh at 2.40 Å
Se ×16 at 0.4669 0.6572 0.9728; neighbours 2 Se at 2.38–2.42 Å, 1 Rh at 2.40 Å
Se ×16 at 0.6712 0.1694 0.1258; neighbours 2 Se at 2.36–2.45 Å, 1 Rh at 2.40 Å
Se ×16 at 0.6426 0.0814 0.0421; neighbours 2 Se at 2.36–2.38 Å
Se ×8 at 0.0000 0.2500 0.2659; neighbours 2 Se at 2.35 Å
Br ×16 at 0.9023 0.0472 0.2035; neighbours 1 Rh at 2.48 Å
Br ×16 at 0.8741 0.0188 0.0641; neighbours 1 Rh at 2.50 Å
Br ×16 at 0.6258 0.5596 0.0925; neighbours 1 Rh at 2.51 Å
Volume 467.2 Å³ per formula unit, formation energy -4.62 eV per formula unit

* * *

## Relaxed crystal structure (±0.05 eV/atom)

### Ce2Ni5C3
Space group P4/mbm (No. 127), 20 atoms in the conventional cell
Cell: a = 8.302 Å, c = 3.934 Å
Ce ×4 at 0.8402 0.3402 0.0000
Ni ×8 at 0.0758 0.2126 0.5000
Ni ×2 at 0.0000 0.0000 0.0000
C ×2 at 0.0000 0.0000 0.5000
C ×4 at 0.5578 0.0578 0.5000
Volume 135.6 Å³ per formula unit, formation energy -0.346 eV/atom
Same arrangement of atoms: La2Ni5C3